# Relaxed crystal structures (computed, ±5 kJ/mol per atom)

### Li7CoMn4O12
Space group P1 (No. 1), 24 atoms in the conventional cell
Cell: a = 2.871 Å, b = 5.826 Å, c = 12.491 Å, α = 77.20 °, β = 88.95 °, γ = 87.36 °
Li ×1; neighbours 6 O at 1.92–2.35 Å
Li ×1; neighbours 6 O at 2.02–2.15 Å
Li ×1; neighbours 6 O at 1.93–2.43 Å
Li ×1; neighbours 6 O at 1.94–2.19 Å
Li ×1; neighbours 6 O at 1.86–2.45 Å
Li ×1; neighbours 6 O at 1.96–2.30 Å
Li ×1; neighbours 6 O at 1.95–2.21 Å
Mn ×1; neighbours 6 O at 1.85–1.97 Å
Mn ×1; neighbours 6 O at 1.74–2.08 Å
Mn ×1; neighbours 6 O at 1.89–2.16 Å
Mn ×1; neighbours 6 O at 1.88–2.17 Å
Co ×1; neighbours 6 O at 1.83–2.02 Å
O ×1; neighbours 2 Mn at 1.92 Å, 1 Co at 2.02 Å, 3 Li at 2.13–2.15 Å
O ×1; neighbours 3 Mn at 1.91–2.15 Å, 3 Li at 2.02–2.30 Å
O ×1; neighbours 2 Co at 1.91 Å, 4 Li at 1.92–2.09 Å
O ×1; neighbours 1 Mn at 1.74 Å, 5 Li at 1.93–2.21 Å
O ×1; neighbours 3 Mn at 1.95–1.99 Å, 3 Li at 2.11–2.36 Å
O ×1; neighbours 3 Mn at 1.91–2.17 Å, 3 Li at 2.07–2.45 Å
O ×1; neighbours 3 Mn at 1.93–2.00 Å, 3 Li at 2.05–2.37 Å
O ×1; neighbours 3 Mn at 1.89–2.16 Å, 3 Li at 2.07–2.17 Å
O ×1; neighbours 1 Mn at 1.85 Å, 2 Co at 1.98 Å, 3 Li at 2.11–2.43 Å
O ×1; neighbours 1 Co at 1.83 Å, 5 Li at 1.86–2.00 Å
O ×1; neighbours 2 Mn at 1.90 Å, 4 Li at 1.96–2.16 Å
O ×1; neighbours 3 Mn at 1.88–2.12 Å, 3 Li at 2.02–2.13 Å
Volume 203.5 Å³ per formula unit, formation energy -4738 kJ/mol

### Pb3V3N5
Space group P-1 (No. 2), 22 atoms in the conventional cell
Cell: a = 5.976 Å, b = 7.355 Å, c = 8.382 Å, α = 101.61 °, β = 99.60 °, γ = 100.31 °
V ×2; neighbours 4 N at 1.83–1.89 Å, 1 V at 2.67 Å
V ×2; neighbours 4 N at 1.80–1.97 Å, 2 V at 2.67–2.69 Å
V ×2; neighbours 4 N at 1.81–1.94 Å, 1 V at 2.67 Å
Pb ×2; neighbours 2 N at 2.43–2.85 Å
Pb ×2; neighbours 5 N at 2.61–3.04 Å
Pb ×2; neighbours 5 N at 2.59–3.01 Å
N ×2; neighbours 3 V at 1.89–1.94 Å, 1 Pb at 2.71 Å
N ×2; neighbours 2 V at 1.80–1.86 Å, 3 Pb at 2.43–3.04 Å
N ×2; neighbours 2 V at 1.83–1.88 Å, 3 Pb at 2.59–2.74 Å
N ×2; neighbours 3 V at 1.90–1.97 Å, 3 Pb at 2.85–3.00 Å
N ×2; neighbours 2 V at 1.81–1.87 Å, 2 Pb at 2.61–2.73 Å
Volume 173.5 Å³ per formula unit, formation energy -138 kJ/mol

### Zr2CdHg
Space group I4/mmm (No. 139), 8 atoms in the conventional cell
Cell: a = 4.408 Å, c = 8.533 Å
Zr ×4; neighbours 4 Cd at 3.07 Å, 4 Hg at 3.07 Å, 6 Zr at 3.12–4.27 Å
Cd ×2; neighbours 8 Zr at 3.07 Å, 4 Hg at 3.12 Å
Hg ×2; neighbours 8 Zr at 3.07 Å, 4 Cd at 3.12 Å
Volume 82.9 Å³ per formula unit, formation energy -98 kJ/mol
Same arrangement of atoms: Sc2TlGa, Sc2TlIn

### Na2AgScF6
Space group Fm-3m (No. 225), 40 atoms in the conventional cell
Cell: a = 8.659 Å
Na ×8
Sc ×4; neighbours 6 F at 1.99 Å
Ag ×4; neighbours 6 F at 2.34 Å
F ×24; neighbours 1 Sc at 1.99 Å, 1 Ag at 2.34 Å
Volume 162.3 Å³ per formula unit, formation energy -2861 kJ/mol
Same arrangement of atoms: Na2LiTmCl6

### Li5Fe3Sb2P6O24
Space group P1 (No. 1), 40 atoms in the conventional cell
Cell: a = 8.175 Å, b = 8.276 Å, c = 8.967 Å, α = 90.54 °, β = 114.74 °, γ = 118.14 °
Li ×1; neighbours 5 O at 1.93–2.21 Å
Li ×1; neighbours 4 O at 1.93–1.99 Å
Li ×1; neighbours 4 O at 1.90–2.02 Å
Li ×1; neighbours 4 O at 1.92–2.28 Å
Li ×1; neighbours 3 O at 1.89–1.96 Å
Fe ×1; neighbours 6 O at 1.93–2.07 Å
Fe ×1; neighbours 5 O at 1.93–2.32 Å
Fe ×1; neighbours 5 O at 2.02–2.18 Å
Sb ×1; neighbours 4 O at 2.02–2.30 Å
Sb ×1; neighbours 3 O at 1.96–2.07 Å
P ×1; neighbours 4 O at 1.51–1.58 Å
P ×1; neighbours 4 O at 1.51–1.59 Å
P ×1; neighbours 4 O at 1.48–1.63 Å
P ×1; neighbours 4 O at 1.49–1.61 Å
P ×1; neighbours 4 O at 1.53–1.55 Å
P ×1; neighbours 4 O at 1.51–1.59 Å
O ×1; neighbours 1 P at 1.51 Å, 1 Fe at 1.97 Å
O ×1; neighbours 1 P at 1.49 Å, 1 Fe at 1.93 Å
O ×1; neighbours 1 P at 1.54 Å, 1 Fe at 1.95 Å, 1 Li at 2.07 Å
O ×1; neighbours 1 P at 1.54 Å, 1 Li at 1.94 Å, 1 Fe at 2.04 Å
O ×1; neighbours 1 P at 1.52 Å, 2 Li at 1.93–1.95 Å
O ×1; neighbours 1 P at 1.58 Å, 1 Sb at 1.96 Å
O ×1; neighbours 1 P at 1.52 Å, 1 Fe at 2.00 Å, 1 Li at 2.00 Å
O ×1; neighbours 1 P at 1.59 Å, 1 Sb at 2.07 Å, 1 Fe at 2.16 Å
O ×1; neighbours 1 P at 1.53 Å, 1 Li at 2.02 Å, 1 Fe at 2.07 Å
O ×1; neighbours 1 P at 1.63 Å, 1 Sb at 2.02 Å, 1 Li at 2.21 Å, 1 Fe at 2.32 Å
O ×1; neighbours 1 P at 1.61 Å, 1 Li at 1.94 Å, 1 Sb at 2.02 Å
O ×1; neighbours 1 P at 1.54 Å, 1 Li at 1.99 Å, 1 Fe at 2.07 Å
O ×1; neighbours 1 P at 1.51 Å, 2 Li at 1.89–1.93 Å
O ×1; neighbours 1 P at 1.51 Å, 1 Fe at 1.93 Å
O ×1; neighbours 1 P at 1.52 Å, 1 Li at 1.99 Å, 1 Fe at 2.10 Å
O ×1; neighbours 1 P at 1.55 Å, 2 Li at 1.92–1.96 Å
O ×1; neighbours 1 P at 1.53 Å, 1 Li at 1.92 Å, 1 Fe at 2.14 Å
O ×1; neighbours 1 P at 1.55 Å, 1 Li at 1.90 Å, 1 Sb at 2.30 Å
O ×1; neighbours 1 P at 1.52 Å, 1 Li at 1.90 Å, 1 Fe at 2.18 Å
O ×1; neighbours 1 P at 1.53 Å, 1 Fe at 2.05 Å, 1 Li at 2.28 Å
O ×1; neighbours 1 P at 1.53 Å, 1 Sb at 2.11 Å
O ×1; neighbours 1 P at 1.59 Å, 1 Li at 1.98 Å, 1 Sb at 2.03 Å
O ×1; neighbours 1 P at 1.48 Å, 1 Fe at 2.04 Å
O ×1; neighbours 1 P at 1.51 Å, 1 Fe at 2.02 Å, 1 Li at 2.13 Å
Volume 469.4 Å³ per formula unit, formation energy -8824 kJ/mol

### CdIn
Space group P-6m2 (No. 187), 2 atoms in the conventional cell
Cell: a = 3.187 Å, c = 5.374 Å
Cd ×1; neighbours 6 Cd at 3.19 Å, 6 In at 3.26 Å
In ×1; neighbours 6 In at 3.19 Å, 6 Cd at 3.26 Å
Volume 47.3 Å³ per formula unit, formation energy 8 kJ/mol
Same arrangement of atoms: PmY, SnPb, RuPd, SmTh

### Fe3P4O16
Space group P2_1 (No. 4), 46 atoms in the conventional cell
Cell: a = 5.857 Å, b = 11.538 Å, c = 8.660 Å, β = 101.47 °
Fe ×2; neighbours 4 O at 1.86–1.89 Å
Fe ×2; neighbours 5 O at 1.80–1.93 Å
Fe ×2; neighbours 5 O at 1.90–2.03 Å
P ×2; neighbours 4 O at 1.51–1.57 Å
P ×2; neighbours 4 O at 1.52–1.55 Å
P ×2; neighbours 4 O at 1.52–1.57 Å
P ×2; neighbours 4 O at 1.52–1.56 Å
O ×2; neighbours 1 P at 1.55 Å, 1 Fe at 1.80 Å
O ×2; neighbours 1 P at 1.56 Å
O ×2; neighbours 1 P at 1.53 Å, 1 Fe at 2.00 Å
O ×2; neighbours 1 P at 1.57 Å, 1 Fe at 1.83 Å
O ×2; neighbours 1 P at 1.52 Å, 1 Fe at 1.88 Å
O ×2; neighbours 1 P at 1.53 Å, 1 Fe at 1.93 Å
O ×2; neighbours 1 P at 1.52 Å, 1 Fe at 1.86 Å
O ×2; neighbours 1 P at 1.51 Å, 1 Fe at 1.90 Å
O ×2; neighbours 1 P at 1.53 Å, 1 Fe at 1.88 Å
O ×2; neighbours 1 P at 1.57 Å
O ×2; neighbours 1 P at 1.52 Å, 1 Fe at 1.89 Å
O ×2; neighbours 1 P at 1.54 Å, 1 Fe at 1.80 Å
O ×2; neighbours 1 P at 1.53 Å, 1 Fe at 1.88 Å
O ×2; neighbours 1 P at 1.52 Å, 1 Fe at 1.91 Å
O ×2; neighbours 1 P at 1.52 Å, 1 Fe at 2.03 Å
O ×2; neighbours 1 P at 1.52 Å, 1 Fe at 1.95 Å
Volume 286.8 Å³ per formula unit, formation energy -4075 kJ/mol

### YH8C2NS2O9
Space group P2_1/c (No. 14), 92 atoms in the conventional cell
Cell: a = 5.423 Å, b = 18.874 Å, c = 10.508 Å, β = 117.39 °
Y ×4; neighbours 8 O at 2.23–3.01 Å
H ×4; neighbours 1 N at 1.03 Å
H ×4; neighbours 1 N at 1.02 Å
H ×4; neighbours 1 C at 1.08 Å
H ×4; neighbours 1 C at 1.09 Å
H ×4; neighbours 1 C at 1.08 Å
H ×4; neighbours 1 C at 1.09 Å
H ×4; neighbours 1 C at 1.08 Å
H ×4; neighbours 1 C at 1.08 Å
C ×4; neighbours 3 H at 1.08 Å, 1 N at 1.48 Å
C ×4; neighbours 3 H at 1.08 Å, 1 N at 1.48 Å
S ×4; neighbours 4 O at 1.44–1.49 Å
S ×4; neighbours 4 O at 1.44–1.51 Å
N ×4; neighbours 2 H at 1.02 Å, 2 C at 1.48 Å
O ×4; neighbours 1 S at 1.44 Å
O ×4; neighbours 1 S at 1.48 Å, 1 Y at 2.25 Å
O ×4; neighbours 1 S at 1.48 Å, 1 Y at 2.23 Å
O ×4; neighbours 1 S at 1.49 Å, 1 Y at 2.29 Å
O ×4; neighbours 1 S at 1.48 Å, 1 Y at 2.30 Å
O ×4; neighbours 1 S at 1.47 Å, 1 Y at 2.31 Å
O ×4; neighbours 1 S at 1.51 Å, 2 Y at 2.27–2.57 Å
O ×4; neighbours 1 S at 1.44 Å
O ×4; neighbours 1 O at 1.20 Å, 1 Y at 3.01 Å
Volume 238.8 Å³ per formula unit, formation energy -2695 kJ/mol